Crystal structures of CoGa2O4 (calculated, ±5 kJ/mol)

a) Cm, 71.5 Å³ per formula unit, relative energy 13.3 kJ/mol
   Ga: 4 to 6 O at 1.85–2.06 Å
   Co: 4 to 6 O at 1.95–2.13 Å
   O: 2 to 4 Ga at 1.85–2.06 Å, 0 to 2 Co at 1.95–2.13 Å
b) Imma, 70.9 Å³ per formula unit, relative energy 6.6 kJ/mol
   Ga: 4 to 6 O at 1.86–2.00 Å
   Co: 6 O at 2.05–2.10 Å
   O: 2 to 3 Ga at 1.86–2.00 Å, 1 to 2 Co at 2.05–2.10 Å
c) Fd-3m, 72.0 Å³ per formula unit, relative energy 0.0 kJ/mol
   Ga: 6 O at 1.99 Å
   Co: 4 O at 1.97 Å
   O: 1 Co at 1.97 Å, 3 Ga at 1.99 Å